Crystal structures (computed, ±5 kJ/mol per atom)

### MgMoW2Se4S2
Space group P1 (No. 1), 10 atoms in the conventional cell
Cell: a = 3.235 Å, b = 3.235 Å, c = 32.646 Å, α = 87.75 °, β = 87.68 °, γ = 60.00 °
Mg ×1 at 0.7337 0.8116 0.7690; neighbours 1 S at 2.74 Å, 1 Se at 2.84 Å
Mo ×1 at 0.1077 0.1726 0.6302; neighbours 6 Se at 2.51 Å
W ×1 at 0.3685 0.4467 0.9003; neighbours 6 S at 2.42 Å
W ×1 at 0.8299 0.8928 0.4306; neighbours 6 Se at 2.52 Å
Se ×1 at 0.7888 0.8526 0.5786; neighbours 3 Mo at 2.51 Å
Se ×1 at 0.1488 0.2128 0.4824; neighbours 3 W at 2.52 Å
Se ×1 at 0.1777 0.2393 0.3789; neighbours 3 W at 2.52 Å
Se ×1 at 0.7599 0.8260 0.6819; neighbours 3 Mo at 2.52 Å, 1 Mg at 2.84 Å
S ×1 at 0.6887 0.7679 0.9474; neighbours 3 W at 2.42 Å
S ×1 at 0.7151 0.7921 0.8529; neighbours 3 W at 2.42 Å, 1 Mg at 2.74 Å
Volume 295.6 Å³ per formula unit, formation energy −618 kJ/mol

---

### Li4Mn5Cr2O12
Space group P2_1 (No. 4), 46 atoms in the conventional cell
Cell: a = 5.005 Å, b = 8.885 Å, c = 9.969 Å, β = 100.96 °
Li ×2 at 0.4966 0.9127 0.7367; neighbours 6 O at 1.97–2.30 Å
Li ×2 at 0.0054 0.9275 0.2692; neighbours 6 O at 1.99–2.45 Å
Li ×2 at 0.7407 0.5819 0.5019; neighbours 6 O at 2.01–2.23 Å
Li ×2 at 0.9938 0.5810 0.2639; neighbours 6 O at 1.99–2.35 Å
Mn ×2 at 0.2511 0.9133 0.9966; neighbours 6 O at 1.90–2.19 Å
Mn ×2 at 0.7502 0.9260 0.4986; neighbours 6 O at 1.91–1.95 Å
Mn ×2 at 0.4994 0.7546 0.2589; neighbours 6 O at 2.06–2.29 Å
Mn ×2 at 0.2515 0.5778 0.0053; neighbours 6 O at 1.92–2.19 Å
Mn ×2 at 0.9944 0.7344 0.7397; neighbours 6 O at 2.08–2.26 Å
Cr ×2 at 0.2509 0.7529 0.5033; neighbours 6 O at 1.97–2.01 Å
Cr ×2 at 0.7488 0.7447 0.9975; neighbours 6 O at 1.98–2.03 Å
O ×2 at 0.3892 0.9097 0.3926; neighbours 2 Mn at 1.92–2.06 Å, 1 Cr at 1.98 Å, 2 Li at 2.03–2.08 Å
O ×2 at 0.6234 0.9130 0.1003; neighbours 3 Mn at 1.95–2.29 Å, 1 Cr at 1.98 Å, 1 Li at 2.30 Å
O ×2 at 0.3776 0.7635 0.8872; neighbours 3 Mn at 1.90–2.20 Å, 1 Cr at 1.98 Å, 1 Li at 2.17 Å
O ×2 at 0.6247 0.7746 0.6079; neighbours 2 Mn at 1.91–2.09 Å, 2 Li at 1.97–2.15 Å, 1 Cr at 1.97 Å
O ×2 at 0.8921 0.8964 0.8842; neighbours 3 Mn at 1.93–2.17 Å, 1 Cr at 1.98 Å, 2 Li at 2.23–2.35 Å
O ×2 at 0.1087 0.9116 0.6144; neighbours 2 Mn at 1.94–2.15 Å, 1 Cr at 2.01 Å, 3 Li at 2.06–2.13 Å
O ×2 at 0.3549 0.5849 0.3891; neighbours 2 Mn at 1.94–2.20 Å, 3 Li at 1.99–2.20 Å, 1 Cr at 2.00 Å
O ×2 at 0.8798 0.7725 0.3866; neighbours 2 Mn at 1.95–2.09 Å, 3 Li at 1.99–2.23 Å, 1 Cr at 2.00 Å
O ×2 at 0.6092 0.5942 0.1173; neighbours 3 Mn at 1.93–2.16 Å, 1 Cr at 2.00 Å, 2 Li at 2.19–2.30 Å
O ×2 at 0.1162 0.7311 0.1164; neighbours 3 Mn at 1.96–2.19 Å, 1 Cr at 1.99 Å, 2 Li at 2.16–2.45 Å
O ×2 at 0.8904 0.5729 0.8969; neighbours 3 Mn at 1.92–2.26 Å, 1 Cr at 2.03 Å, 1 Li at 2.24 Å
O ×2 at 0.1255 0.5832 0.6072; neighbours 2 Mn at 1.92–2.08 Å, 1 Cr at 2.00 Å, 2 Li at 2.01–2.04 Å
Volume 217.6 Å³ per formula unit, formation energy −4837 kJ/mol

---

### LiMnPO4
Space group P2_1/c (No. 14), 84 atoms in the conventional cell
Cell: a = 8.879 Å, b = 8.030 Å, c = 16.781 Å, β = 120.90 °
Li ×4 at 0.7766 0.9558 0.4583; neighbours 4 O at 1.91–2.23 Å
Li ×4 at 0.3791 0.9410 0.1140; neighbours 4 O at 1.89–1.99 Å
Li ×4 at 0.9941 0.8805 0.7493; neighbours 4 O at 1.89–2.14 Å
Mn ×4 at 0.3527 0.6760 0.9013; neighbours 4 O at 2.04–2.06 Å
Mn ×4 at 0.6875 0.7552 0.2706; neighbours 5 O at 2.03–2.57 Å
Mn ×4 at 0.0209 0.6177 0.5973; neighbours 6 O at 2.02–2.46 Å
P ×4 at 0.3079 0.2865 0.8935; neighbours 4 O at 1.53–1.56 Å
P ×4 at 0.6713 0.1491 0.2631; neighbours 4 O at 1.53 Å
P ×4 at 0.9355 0.2750 0.5499; neighbours 4 O at 1.52–1.56 Å
O ×4 at 0.7245 0.5513 0.1638; neighbours 1 P at 1.56 Å, 2 Mn at 2.06–2.57 Å, 1 Li at 2.14 Å
O ×4 at 0.5753 0.8214 0.1281; neighbours 1 P at 1.53 Å, 1 Li at 1.89 Å, 1 Mn at 2.13 Å
O ×4 at 0.9547 0.7933 0.4889; neighbours 1 P at 1.53 Å, 1 Li at 1.91 Å, 1 Mn at 2.13 Å
O ×4 at 0.7259 0.9938 0.3252; neighbours 1 P at 1.53 Å, 1 Li at 2.06 Å, 1 Mn at 2.07 Å
O ×4 at 0.7158 0.3073 0.3220; neighbours 1 P at 1.53 Å, 1 Li at 1.99 Å, 1 Mn at 2.10 Å
O ×4 at 0.2347 0.8435 0.7929; neighbours 1 P at 1.54 Å, 1 Li at 1.89 Å, 1 Mn at 2.06 Å
O ×4 at 0.3885 0.3230 0.9971; neighbours 1 P at 1.53 Å, 1 Mn at 2.04 Å, 1 Li at 2.23 Å
O ×4 at 0.0564 0.3346 0.6521; neighbours 1 P at 1.56 Å, 1 Li at 1.96 Å, 2 Mn at 2.08–2.41 Å
O ×4 at 0.8454 0.4371 0.4975; neighbours 1 P at 1.54 Å, 1 Li at 1.91 Å, 2 Mn at 2.16–2.46 Å
O ×4 at 0.4719 0.1437 0.1922; neighbours 1 P at 1.55 Å, 1 Li at 1.98 Å, 1 Mn at 2.03 Å
O ×4 at 0.1238 0.2090 0.8507; neighbours 1 P at 1.54 Å, 1 Li at 2.00 Å, 1 Mn at 2.02 Å
O ×4 at 0.8026 0.1458 0.5414; neighbours 1 P at 1.52 Å, 1 Li at 2.00 Å, 1 Mn at 2.06 Å
Volume 85.5 Å³ per formula unit, formation energy −1706 kJ/mol

---

### YAgGa
Space group C2/m (No. 12), 12 atoms in the conventional cell
Cell: a = 10.429 Å, b = 4.485 Å, c = 7.118 Å, β = 132.02 °
Y ×4 at 0.0359 0.5000 0.7914; neighbours 6 Ag at 3.08–3.25 Å, 6 Ga at 3.12–3.23 Å, 6 Y at 3.51–4.49 Å
Ga ×4 at 0.3405 0.5000 0.3828; neighbours 1 Ga at 2.53 Å, 3 Ag at 2.59–2.91 Å, 6 Y at 3.12–3.23 Å
Ag ×4 at 0.1727 0.0000 0.2216; neighbours 3 Ga at 2.59–2.91 Å, 1 Ag at 2.78 Å, 6 Y at 3.08–3.25 Å
Volume 61.8 Å³ per formula unit, formation energy −156 kJ/mol


Crystal structure (±6 kJ/mol per atom)

LiUN2
Space group I4_1/amd (No. 141), 16 atoms in the conventional cell, origin choice 2
Cell: a = 4.363 Å, c = 11.085 Å
Li ×4 at 0.0000 0.7500 0.1250
U ×4 at 0.5000 0.2500 0.1250
N ×8 at 0.5000 0.2500 0.9165
Volume 52.8 Å³ per formula unit, formation energy -494 kJ/mol